## Relaxed crystal structures (calculated, ±3 kJ/mol per atom)

### Sr3MgCu2Fe2Se2O5
Space group Imm2 (No. 44), 30 atoms in the conventional cell
Cell: a = 3.835 Å, b = 24.194 Å, c = 5.401 Å
Sr ×4 at 0.0000 0.8574 0.9179; neighbours 3 O at 2.39–2.42 Å, 5 Se at 3.18–3.98 Å
Sr ×2 at 0.5000 0.0000 0.8912; neighbours 8 O at 2.52–2.90 Å
Mg ×2 at 0.5000 0.5000 0.9341; neighbours 4 O at 1.92–1.96 Å
Fe ×4 at 0.5000 0.9125 0.4230; neighbours 4 O at 1.89–2.26 Å, 1 Se at 2.69 Å
Cu ×4 at 0.5000 0.7395 0.8478; neighbours 3 Se at 2.36 Å
Se ×4 at 0.5000 0.8033 0.5157; neighbours 3 Cu at 2.36 Å, 1 Fe at 2.69 Å, 5 Sr at 3.18–3.98 Å
O ×4 at 0.5000 0.5672 0.1242; neighbours 1 Mg at 1.92 Å, 2 Fe at 2.26 Å, 3 Sr at 2.42–2.90 Å
O ×2 at 0.5000 0.0000 0.3623; neighbours 2 Mg at 1.96 Å, 2 Fe at 2.14 Å, 2 Sr at 2.54–2.86 Å
O ×4 at 0.5000 0.9045 0.0757; neighbours 1 Fe at 1.89 Å, 3 Sr at 2.39–2.52 Å
Volume 250.6 Å³ per formula unit, formation energy -2627 kJ/mol

### MgCuFeS2
Space group P3m1 (No. 156), 5 atoms in the conventional cell
Cell: a = 3.719 Å, c = 6.477 Å
Mg ×1 at 0.3333 0.6667 0.4886; neighbours 6 S at 2.59–2.61 Å
Fe ×1 at 0.6667 0.3333 0.8865; neighbours 4 S at 2.41–2.45 Å
Cu ×1 at 0.0000 0.0000 0.1118; neighbours 4 S at 2.37–2.56 Å
S ×1 at 0.6667 0.3333 0.2650; neighbours 3 Cu at 2.37 Å, 1 Fe at 2.45 Å, 3 Mg at 2.59 Å
S ×1 at 0.0000 0.0000 0.7169; neighbours 3 Fe at 2.41 Å, 1 Cu at 2.56 Å, 3 Mg at 2.61 Å
Volume 77.6 Å³ per formula unit, formation energy -299 kJ/mol

### MgCuFeS2
Space group R3m (No. 160), 15 atoms in the conventional cell
Cell: a = 3.542 Å, c = 23.054 Å
Mg ×3 at 0.6667 0.3333 0.7846; neighbours 3 S at 2.52 Å
Fe ×3 at 0.0000 0.0000 0.9884; neighbours 6 S at 2.48–2.55 Å
Cu ×3 at 0.0000 0.0000 0.8726; neighbours 3 S at 2.40 Å
S ×3 at 0.0000 0.0000 0.7209; neighbours 3 Mg at 2.52 Å, 3 Fe at 2.55 Å
S ×3 at 0.3333 0.6667 0.9275; neighbours 3 Cu at 2.40 Å, 3 Fe at 2.48 Å
Volume 83.5 Å³ per formula unit, formation energy -202 kJ/mol